Relaxed crystal structures (calculated, from a machine-learned potential, ±0.07 eV per atom)

PaPt5
Space group F-43m (No. 216), 24 atoms in the conventional cell
Cell: a = 7.412 Å
Pa ×4 at 0.5000 0.0000 0.5000; neighbours 16 Pt at 3.07–3.21 Å
Pt ×4 at 0.7500 0.7500 0.2500; neighbours 12 Pt at 3.07 Å, 4 Pa at 3.21 Å
Pt ×16 at 0.8755 0.8755 0.6245; neighbours 9 Pt at 2.61–3.07 Å, 3 Pa at 3.07 Å
Volume 101.8 Å³ per formula unit, formation energy −4.47 eV per formula unit
Same arrangement of atoms: CaAu5, ZrNi5, PuPt5

PaPt3
Space group P6_3/mmc (No. 194), 8 atoms in the conventional cell
Cell: a = 5.699 Å, c = 4.993 Å
Pa ×2 at 0.6667 0.3333 0.2500; neighbours 12 Pt at 2.85–3.00 Å, 8 Pa at 4.13–4.99 Å
Pt ×6 at 0.8353 0.1647 0.7500; neighbours 8 Pt at 2.82–2.98 Å, 4 Pa at 2.85–3.00 Å
Volume 70.2 Å³ per formula unit, formation energy −4.17 eV per formula unit

PaPt2Zn
Space group Fm-3m (No. 225), 16 atoms in the conventional cell
Cell: a = 6.647 Å
Pa ×4 at 0.0000 0.0000 0.0000; neighbours 8 Pt at 2.88 Å, 6 Zn at 3.32 Å, 12 Pa at 4.70 Å
Zn ×4 at 0.5000 0.5000 0.5000; neighbours 8 Pt at 2.88 Å, 6 Pa at 3.32 Å
Pt ×8 at 0.2500 0.7500 0.2500; neighbours 4 Pa at 2.88 Å, 4 Zn at 2.88 Å, 6 Pt at 3.32 Å
Volume 73.4 Å³ per formula unit, formation energy −3.00 eV per formula unit
Same arrangement of atoms: TbCu2Al, TbRh2Ga, PmRh2Hg, HoHfRu2